Crystal structures (calculated, ±0.03 eV/atom)

Cs3GaF6
Space group Fm-3m (No. 225), 40 atoms in the conventional cell
Cell: a = 9.316 Å
Cs ×8 at 0.2500 0.7500 0.2500
Cs ×4 at 0.0000 0.0000 0.5000
Ga ×4 at 0.0000 0.0000 0.0000
F ×24 at 0.7027 0.0000 0.5000
Volume 202.1 Å³ per formula unit, formation energy -3.064 eV/atom

---

RbMo3Te3
Space group P6_3/m (No. 176), 14 atoms in the conventional cell
Cell: a = 9.759 Å, c = 4.581 Å
Rb ×2 at 0.3333 0.6667 0.2500
Te ×6 at 0.3569 0.0555 0.2500
Mo ×6 at 0.8316 0.9735 0.2500
Volume 188.9 Å³ per formula unit, formation energy -0.560 eV/atom


Crystal structures (±1.2 kcal/mol per atom)

### ZnH12N3Cl5
Space group Pnma (No. 62), 84 atoms in the conventional cell
Cell: a = 8.613 Å, b = 9.743 Å, c = 12.421 Å
Zn ×4 at 0.3143 0.2500 0.8930
H ×4 at 0.4949 0.2500 0.3908
H ×4 at 0.3097 0.2500 0.4354
H ×8 at 0.4483 0.1648 0.5024
H ×8 at 0.5117 0.0714 0.1680
H ×8 at 0.3972 0.9507 0.1124
H ×8 at 0.3204 0.0827 0.1834
H ×8 at 0.4187 0.9579 0.2457
N ×4 at 0.4238 0.2500 0.4577
N ×8 at 0.4120 0.0151 0.1768
Cl ×4 at 0.3718 0.2500 0.7159
Cl ×4 at 0.5395 0.2500 0.9902
Cl ×4 at 0.1653 0.2500 0.2357
Cl ×8 at 0.1899 0.0535 0.9348
Volume 260.6 Å³ per formula unit, formation energy -376 kcal/mol

### Al3ZrN4
Space group Pmmm (No. 47), 8 atoms in the conventional cell
Cell: a = 2.916 Å, b = 4.269 Å, c = 6.049 Å
Zr ×1 at 0.5000 0.5000 0.0000
Al ×2 at 0.0000 0.0000 0.2652
Al ×1 at 0.5000 0.5000 0.5000
N ×1 at 0.5000 0.0000 0.5000
N ×2 at 0.0000 0.5000 0.7188
N ×1 at 0.5000 0.0000 0.0000
Volume 75.3 Å³ per formula unit, formation energy -237 kcal/mol

### CaMgSi
Space group Pnma (No. 62), 12 atoms in the conventional cell
Cell: a = 7.439 Å, b = 4.416 Å, c = 8.263 Å
Ca ×4 at 0.0194 0.2500 0.1809
Mg ×4 at 0.8556 0.7500 0.4364
Si ×4 at 0.2706 0.2500 0.8853
Volume 67.9 Å³ per formula unit, formation energy -33 kcal/mol

### KTi2Bi
Space group Fm-3m (No. 225), 16 atoms in the conventional cell
Cell: a = 7.088 Å
K ×4 at 0.5000 0.0000 0.5000
Ti ×8 at 0.2500 0.2500 0.2500
Bi ×4 at 0.0000 0.5000 0.0000
Volume 89.0 Å³ per formula unit, formation energy 61 kcal/mol

### N2Cl
Space group P-1 (No. 2), 12 atoms in the conventional cell
Cell: a = 3.859 Å, b = 8.128 Å, c = 9.494 Å, α = 102.08 °, β = 97.95 °, γ = 99.79 °
N ×2 at 0.3341 0.6790 0.0557
N ×2 at 0.9379 0.7141 0.4010
N ×2 at 0.4348 0.2132 0.8997
N ×2 at 0.8346 0.1797 0.5534
Cl ×2 at 0.4010 0.3675 0.2899
Cl ×2 at 0.1022 0.1324 0.2094
Volume 70.6 Å³ per formula unit, formation energy -5 kcal/mol

### Y7Te2
Space group Pnma (No. 62), 36 atoms in the conventional cell
Cell: a = 23.051 Å, b = 3.919 Å, c = 12.107 Å
Y ×4 at 0.4270 0.7500 0.6535
Y ×4 at 0.8293 0.2500 0.9787
Y ×4 at 0.0496 0.2500 0.8785
Y ×4 at 0.7240 0.2500 0.2528
Y ×4 at 0.8973 0.2500 0.6330
Y ×4 at 0.0259 0.7500 0.6205
Y ×4 at 0.3433 0.7500 0.0834
Te ×4 at 0.6402 0.7500 0.7259
Te ×4 at 0.2670 0.2500 0.9515
Volume 273.5 Å³ per formula unit, formation energy -139 kcal/mol